## Relaxed crystal structures (computed, ±0.05 eV/atom)

Zr5Co19P12
Space group P-62m (No. 189), 36 atoms in the conventional cell
Cell: a = 11.793 Å, c = 3.589 Å
Zr ×2 at 0.3333 0.6667 0.0000; neighbours 6 P at 2.74 Å, 12 Co at 2.93–3.45 Å, 2 Zr at 3.59 Å
Zr ×3 at 0.8174 0.0000 0.5000; neighbours 6 P at 2.76–2.78 Å, 10 Co at 2.80–3.07 Å, 4 Zr at 3.59–3.73 Å
Co ×6 at 0.6237 0.8018 0.0000; neighbours 4 P at 2.24 Å, 5 Co at 2.55–2.65 Å, 3 Zr at 2.93–2.97 Å
Co ×3 at 0.2842 0.0000 0.5000; neighbours 4 P at 2.18 Å, 6 Co at 2.56–2.66 Å, 2 Zr at 2.94 Å
Co ×3 at 0.4511 0.0000 0.0000; neighbours 5 P at 2.23–2.54 Å, 8 Co at 2.65–2.70 Å, 2 Zr at 3.45 Å
Co ×6 at 0.5179 0.8724 0.5000; neighbours 4 P at 2.17–2.32 Å, 5 Co at 2.55–2.70 Å, 3 Zr at 2.93–3.07 Å
Co ×1 at 0.0000 0.0000 0.0000; neighbours 3 P at 2.09 Å, 6 Zr at 2.80 Å
P ×3 at 0.1769 0.0000 0.0000; neighbours 5 Co at 2.09–2.24 Å, 4 Zr at 2.78 Å
P ×6 at 0.5162 0.6820 0.5000; neighbours 7 Co at 2.17–2.54 Å, 2 Zr at 2.74 Å
P ×3 at 0.6397 0.0000 0.0000; neighbours 7 Co at 2.23–2.32 Å, 2 Zr at 2.76 Å
Volume 432.3 Å³ per formula unit, formation energy -0.912 eV/atom
Same arrangement of atoms: Er5Ir19P12, Yb5Ir19P12, Sc5Ir19P12, Tm5Ir19P12

---

BiTeO5
Space group Pc (No. 7), 28 atoms in the conventional cell
Cell: a = 5.045 Å, b = 9.706 Å, c = 10.086 Å, β = 119.52 °
Bi ×2 at 0.8177 0.5941 0.1195; neighbours 5 O at 2.10–2.87 Å
Bi ×2 at 0.1024 0.7787 0.9076; neighbours 6 O at 2.01–2.89 Å
Te ×2 at 0.2193 0.0887 0.9670; neighbours 6 O at 1.89–1.97 Å
Te ×2 at 0.7674 0.2493 0.0172; neighbours 6 O at 1.86–1.96 Å
O ×2 at 0.9587 0.7461 0.3905; neighbours 2 Te at 1.94–1.97 Å, 1 Bi at 2.87 Å
O ×2 at 0.4175 0.8477 0.3549; neighbours 2 Te at 1.94–1.96 Å
O ×2 at 0.0542 0.6739 0.7171; neighbours 1 Te at 1.96 Å, 2 Bi at 2.08–2.83 Å
O ×2 at 0.7567 0.2700 0.4451; neighbours 2 Bi at 2.01–2.10 Å
O ×2 at 0.6310 0.5720 0.4536; neighbours 1 Te at 1.86 Å, 1 Bi at 2.18 Å
O ×2 at 0.5412 0.2026 0.1197; neighbours 2 Te at 1.93 Å, 1 Bi at 2.89 Å
O ×2 at 0.3590 0.3709 0.5559; neighbours 2 Bi at 2.03–2.10 Å
O ×2 at 0.0184 0.0849 0.0870; neighbours 2 Te at 1.92–1.94 Å
O ×2 at 0.4338 0.0784 0.5507; neighbours 1 Te at 1.90 Å, 1 Bi at 2.10 Å
O ×2 at 0.9223 0.0260 0.3141; neighbours 1 Te at 1.89 Å, 1 Bi at 2.11 Å
Volume 107.4 Å³ per formula unit, formation energy -0.891 eV/atom

---

LiBiP4O12
Space group C2/c (No. 15), 72 atoms in the conventional cell
Cell: a = 16.284 Å, b = 7.000 Å, c = 9.671 Å, β = 126.09 °
Li ×4 at 0.0000 0.6988 0.7500; neighbours 4 O at 1.92–1.95 Å
Bi ×4 at 0.0000 0.1910 0.7500; neighbours 8 O at 2.34–2.66 Å
P ×8 at 0.3530 0.6531 0.3036; neighbours 4 O at 1.48–1.59 Å
P ×8 at 0.3606 0.0577 0.3842; neighbours 4 O at 1.48–1.60 Å
O ×8 at 0.3791 0.2235 0.3104; neighbours 1 P at 1.48 Å, 1 Bi at 2.43 Å
O ×8 at 0.3424 0.8774 0.2696; neighbours 2 P at 1.59 Å
O ×8 at 0.3689 0.6090 0.4680; neighbours 1 P at 1.48 Å, 1 Bi at 2.34 Å
O ×8 at 0.2465 0.5793 0.1460; neighbours 2 P at 1.58–1.60 Å
O ×8 at 0.0689 0.9065 0.7224; neighbours 1 P at 1.49 Å, 1 Li at 1.95 Å, 1 Bi at 2.38 Å
O ×8 at 0.0649 0.5129 0.9307; neighbours 1 P at 1.49 Å, 1 Li at 1.92 Å, 1 Bi at 2.66 Å
Volume 222.7 Å³ per formula unit, formation energy -2.349 eV/atom

---

CsMg6Ti
Space group P4/mmm (No. 123), 8 atoms in the conventional cell
Cell: a = 7.966 Å, c = 3.394 Å
Cs ×1 at 0.5000 0.5000 0.5000; neighbours 2 Cs at 3.39 Å, 12 Mg at 3.70–3.98 Å
Mg ×2 at 0.0000 0.5000 0.5000; neighbours 10 Mg at 3.32–3.39 Å, 2 Cs at 3.98 Å
Mg ×4 at 0.7922 0.2078 0.0000; neighbours 2 Ti at 2.89 Å, 8 Mg at 3.31–3.39 Å, 2 Cs at 3.70 Å
Ti ×1 at 0.0000 0.0000 0.5000; neighbours 8 Mg at 2.89 Å, 2 Ti at 3.39 Å
Volume 215.4 Å³ per formula unit, formation energy 0.285 eV/atom

## Relaxed crystal structures (±0.05 eV per atom)

### N2Se3O12
Space group C2/c (No. 15), 68 atoms in the conventional cell
Cell: a = 13.861 Å, b = 6.711 Å, c = 11.425 Å, β = 115.07 °
Se ×4; neighbours 4 O at 1.59–1.72 Å
Se ×8; neighbours 4 O at 1.60–1.84 Å
N ×8; neighbours 1 O at 1.07 Å
O ×8; neighbours 1 Se at 1.59 Å
O ×8; neighbours 2 Se at 1.72–1.84 Å
O ×8; neighbours 1 Se at 1.61 Å
O ×8; neighbours 1 Se at 1.62 Å
O ×8; neighbours 1 Se at 1.60 Å
O ×8; neighbours 1 N at 1.07 Å
Volume 240.6 Å³ per formula unit, formation energy -6.82 eV per formula unit

### LiPr2Os
Space group Fm-3m (No. 225), 16 atoms in the conventional cell
Cell: a = 7.092 Å
Li ×4; neighbours 8 Pr at 3.07 Å
Pr ×8; neighbours 4 Os at 3.07 Å, 4 Li at 3.07 Å, 18 Pr at 3.55–5.02 Å
Os ×4; neighbours 8 Pr at 3.07 Å
Volume 89.2 Å³ per formula unit, formation energy -0.19 eV per formula unit

### LiAg2Bi
Space group P4/mmm (No. 123), 4 atoms in the conventional cell
Cell: a = 4.206 Å, c = 4.328 Å
Li ×1; neighbours 4 Bi at 2.97 Å, 8 Ag at 3.02 Å
Ag ×2; neighbours 4 Ag at 2.97 Å, 4 Li at 3.02 Å, 4 Bi at 3.02 Å
Bi ×1; neighbours 4 Li at 2.97 Å, 8 Ag at 3.02 Å
Volume 76.6 Å³ per formula unit, formation energy -0.56 eV per formula unit

### LiBa4Sb3O12
Space group Im-3m (No. 229), 40 atoms in the conventional cell
Cell: a = 8.180 Å
Ba ×8; neighbours 12 O at 2.89 Å
Li ×2; neighbours 6 O at 2.20 Å
Sb ×6; neighbours 6 O at 1.89–2.05 Å
O ×12; neighbours 2 Sb at 2.05 Å, 4 Ba at 2.89 Å
O ×12; neighbours 1 Sb at 1.89 Å, 1 Li at 2.20 Å, 4 Ba at 2.90 Å
Volume 273.7 Å³ per formula unit, formation energy -49.81 eV per formula unit

### Sn2P2O7
Space group P2_1/c (No. 14), 22 atoms in the conventional cell
Cell: a = 5.153 Å, b = 9.612 Å, c = 7.359 Å, β = 114.98 °
Sn ×4; neighbours 4 O at 2.10–2.73 Å
P ×4; neighbours 4 O at 1.51–1.58 Å
O ×4; neighbours 1 P at 1.51 Å, 1 Sn at 2.20 Å
O ×4; neighbours 1 P at 1.52 Å, 2 Sn at 2.16–2.73 Å
O ×4; neighbours 1 P at 1.51 Å, 1 Sn at 2.10 Å
O ×2; neighbours 2 P at 1.58 Å
Volume 165.2 Å³ per formula unit, formation energy -23.72 eV per formula unit

### SrMnBi2
Space group Imm2 (No. 44), 16 atoms in the conventional cell
Cell: a = 4.535 Å, b = 23.037 Å, c = 4.538 Å
Sr ×4; neighbours 8 Bi at 3.46–3.49 Å, 4 Mn at 3.87 Å, 4 Sr at 4.54 Å
Mn ×4; neighbours 4 Bi at 2.87 Å, 4 Mn at 3.21 Å, 4 Sr at 3.87 Å
Bi ×2; neighbours 4 Bi at 3.16–3.26 Å, 4 Sr at 3.46 Å
Bi ×2; neighbours 4 Bi at 3.16–3.26 Å, 4 Sr at 3.46 Å
Bi ×4; neighbours 4 Mn at 2.87 Å, 4 Sr at 3.49 Å
Volume 118.5 Å³ per formula unit, formation energy -2.24 eV per formula unit